Relaxed crystal structures (computed, machine-learned potential, ±3 kJ/mol per atom)

### NbTe4
Space group P4/ncc (No. 130), 120 atoms in the conventional cell, origin choice 2
Cell: a = 12.970 Å, c = 20.429 Å
Nb ×4 at 0.2500 0.2500 0.9302; neighbours 8 Te at 2.81–2.97 Å, 2 Nb at 3.11–3.96 Å
Nb ×4 at 0.2500 0.7500 0.2500; neighbours 8 Te at 2.89–2.91 Å, 2 Nb at 3.13 Å
Nb ×8 at 0.7500 0.2500 0.4034; neighbours 8 Te at 2.80–2.97 Å, 2 Nb at 3.13–3.95 Å
Nb ×4 at 0.2500 0.2500 0.2365; neighbours 8 Te at 2.80–2.96 Å, 2 Nb at 3.14–3.96 Å
Nb ×4 at 0.7500 0.7500 0.4174; neighbours 8 Te at 2.90 Å, 2 Nb at 3.11–3.14 Å
Te ×16 at 0.6844 0.9067 0.1669; neighbours 3 Te at 2.93–3.12 Å, 2 Nb at 2.96 Å
Te ×16 at 0.3120 0.5915 0.5005; neighbours 3 Te at 2.93–3.12 Å, 2 Nb at 2.95 Å
Te ×16 at 0.8294 0.0837 0.8312; neighbours 2 Nb at 2.81–2.91 Å, 1 Te at 2.89 Å
Te ×16 at 0.3303 0.0841 0.5022; neighbours 2 Nb at 2.81–2.90 Å, 1 Te at 2.93 Å
Te ×16 at 0.8252 0.0829 0.1695; neighbours 2 Nb at 2.80–2.89 Å, 1 Te at 2.93 Å
Te ×16 at 0.3207 0.4192 0.6638; neighbours 2 Nb at 2.80–2.90 Å, 1 Te at 2.89 Å
Volume 143.2 Å³ per formula unit, formation energy −190 kJ/mol
Same arrangement of atoms: TaTe4

---

### Ba2B4Se13
Space group P2_1/c (No. 14), 76 atoms in the conventional cell
Cell: a = 12.753 Å, b = 11.514 Å, c = 12.774 Å, β = 103.06 °
Ba ×4 at 0.6365 0.0878 0.8884; neighbours 12 Se at 3.34–4.28 Å
Ba ×4 at 0.1062 0.0929 0.7195; neighbours 12 Se at 3.36–4.27 Å
B ×4 at 0.9723 0.2243 0.9104; neighbours 4 Se at 2.05–2.06 Å
B ×4 at 0.7631 0.2274 0.7025; neighbours 4 Se at 2.05–2.08 Å
B ×4 at 0.5155 0.2195 0.5977; neighbours 4 Se at 2.03 Å
B ×4 at 0.2188 0.2816 0.5178; neighbours 4 Se at 2.03–2.05 Å
Se ×4 at 0.0432 0.3477 0.8314; neighbours 1 B at 2.06 Å, 1 Se at 2.37 Å, 2 Ba at 3.39–3.44 Å
Se ×4 at 0.9019 0.3213 0.0101; neighbours 1 B at 2.05 Å, 1 Se at 2.37 Å, 2 Ba at 3.43–4.27 Å
Se ×4 at 0.8687 0.1206 0.8037; neighbours 2 B at 2.05 Å, 2 Ba at 3.40–3.45 Å
Se ×4 at 0.8326 0.3270 0.6036; neighbours 1 B at 2.05 Å, 1 Se at 2.37 Å, 2 Ba at 3.42–3.78 Å
Se ×4 at 0.7002 0.3550 0.7861; neighbours 1 B at 2.08 Å, 1 Se at 2.37 Å, 2 Ba at 3.51–3.70 Å
Se ×4 at 0.6467 0.1128 0.6261; neighbours 2 B at 2.04–2.06 Å, 1 Ba at 3.39 Å
Se ×4 at 0.5569 0.3876 0.6352; neighbours 1 B at 2.03 Å, 1 Se at 2.37 Å, 2 Ba at 3.34–3.54 Å
Se ×4 at 0.4556 0.2204 0.4361; neighbours 1 B at 2.03 Å, 1 Se at 2.38 Å, 1 Ba at 3.35 Å
Se ×4 at 0.4148 0.1459 0.6825; neighbours 1 B at 2.04 Å, 1 Se at 2.37 Å, 2 Ba at 3.46–4.11 Å
Se ×4 at 0.2840 0.2936 0.6789; neighbours 1 B at 2.04 Å, 1 Se at 2.37 Å, 2 Ba at 3.36–3.69 Å
Se ×4 at 0.3162 0.3593 0.4303; neighbours 1 B at 2.05 Å, 1 Se at 2.38 Å, 3 Ba at 3.39–4.28 Å
Se ×4 at 0.0883 0.3890 0.4875; neighbours 2 B at 2.04 Å, 2 Ba at 3.49–4.19 Å
Se ×4 at 0.1874 0.1119 0.4797; neighbours 1 B at 2.03 Å, 1 Se at 2.37 Å, 1 Ba at 3.46 Å
Volume 456.8 Å³ per formula unit, formation energy −1290 kJ/mol

---

### Cu2Pb7Si2S4O26
Space group C2/m (No. 12), 82 atoms in the conventional cell
Cell: a = 20.454 Å, b = 5.617 Å, c = 9.294 Å, β = 90.73 °
Cu ×4 at 0.2500 0.2500 0.5000; neighbours 6 O at 1.83–2.35 Å
Si ×4 at 0.1057 0.5000 0.5073; neighbours 4 O at 1.62–1.68 Å
Pb ×4 at 0.3542 0.5000 0.2426; neighbours 9 O at 2.37–3.06 Å
Pb ×4 at 0.0269 0.5000 0.7918; neighbours 10 O at 2.35–3.07 Å
Pb ×4 at 0.1559 0.5000 0.1649; neighbours 10 O at 2.51–3.09 Å
Pb ×2 at 0.0000 0.0000 0.5000; neighbours 6 O at 2.51–2.63 Å
S ×4 at 0.2336 0.5000 0.8421; neighbours 4 O at 1.45–1.49 Å
S ×4 at 0.0672 0.0000 0.1481; neighbours 4 O at 1.46–1.50 Å
O ×4 at 0.1864 0.5000 0.4772; neighbours 1 Si at 1.68 Å, 2 Cu at 1.92 Å, 1 Pb at 2.96 Å
O ×4 at 0.1636 0.5000 0.8829; neighbours 1 S at 1.49 Å, 4 Pb at 2.63–3.06 Å
O ×8 at 0.0847 0.2745 0.6070; neighbours 1 Si at 1.63 Å, 3 Pb at 2.42–2.51 Å
O ×4 at 0.2762 0.5000 0.9680; neighbours 1 S at 1.45 Å, 2 Pb at 2.99–3.09 Å
O ×4 at 0.1183 0.0000 0.2585; neighbours 1 S at 1.46 Å, 2 Pb at 3.04 Å
O ×4 at 0.0686 0.5000 0.3524; neighbours 1 Si at 1.62 Å, 2 Pb at 2.35–2.51 Å
O ×8 at 0.2450 0.2851 0.7521; neighbours 1 S at 1.49 Å, 1 Cu at 2.35 Å, 2 Pb at 2.59–2.69 Å
O ×8 at 0.0719 0.2170 0.0574; neighbours 1 S at 1.49 Å, 3 Pb at 2.54–3.07 Å
O ×4 at 0.4985 0.5000 0.7830; neighbours 1 S at 1.50 Å, 4 Pb at 2.63–3.03 Å
O ×4 at 0.1944 0.0000 0.5270; neighbours 2 Cu at 1.83 Å, 1 Pb at 2.37 Å
Volume 533.9 Å³ per formula unit, formation energy −6412 kJ/mol

---

### CaCo2Si4O12
Space group C2 (No. 5), 38 atoms in the conventional cell
Cell: a = 9.475 Å, b = 8.641 Å, c = 5.203 Å, β = 106.82 °
Ca ×2 at 0.5000 0.1975 0.5000; neighbours 8 O at 2.33–2.63 Å
Co ×2 at 0.5000 0.4121 0.0000; neighbours 6 O at 1.92 Å
Co ×2 at 0.5000 0.6091 0.5000; neighbours 6 O at 1.87–2.16 Å
Si ×4 at 0.7095 0.0912 0.0259; neighbours 4 O at 1.61–1.64 Å
Si ×4 at 0.7107 0.9085 0.5250; neighbours 4 O at 1.58–1.64 Å
O ×4 at 0.6471 0.0179 0.2602; neighbours 2 Si at 1.63 Å, 1 Ca at 2.63 Å
O ×4 at 0.3540 0.9925 0.2535; neighbours 2 Si at 1.62–1.64 Å, 1 Ca at 2.38 Å
O ×4 at 0.6348 0.2581 0.9382; neighbours 1 Si at 1.61 Å, 1 Co at 1.93 Å, 1 Ca at 2.33 Å
O ×4 at 0.3466 0.7362 0.5337; neighbours 1 Si at 1.58 Å, 1 Co at 1.87 Å
O ×4 at 0.8909 0.9168 0.6260; neighbours 1 Si at 1.64 Å, 2 Co at 1.92–2.16 Å, 1 Ca at 2.34 Å
O ×4 at 0.8880 0.0712 0.1137; neighbours 1 Si at 1.63 Å, 2 Co at 1.93–2.01 Å
Volume 203.9 Å³ per formula unit, formation energy −4866 kJ/mol

---

### MgCo2Mn2O8
Space group C2/m (No. 12), 26 atoms in the conventional cell
Cell: a = 9.559 Å, b = 5.698 Å, c = 5.562 Å, β = 122.96 °
Mg ×2 at 0.0000 0.0000 0.5000; neighbours 6 O at 2.07 Å
Mn ×4 at 0.7500 0.2500 0.0000; neighbours 6 O at 1.89–1.91 Å
Co ×2 at 0.5000 0.0000 0.0000; neighbours 6 O at 1.92–1.94 Å
Co ×2 at 0.5000 0.0000 0.5000; neighbours 6 O at 1.90–1.93 Å
O ×8 at 0.4848 0.7717 0.2386; neighbours 1 Mn at 1.89 Å, 2 Co at 1.90–1.92 Å, 1 Mg at 2.07 Å
O ×4 at 0.7606 0.5000 0.2370; neighbours 2 Mn at 1.91 Å, 1 Co at 1.93 Å
O ×4 at 0.7585 0.5000 0.7821; neighbours 2 Mn at 1.90 Å, 1 Co at 1.94 Å, 1 Mg at 2.09 Å
Volume 127.1 Å³ per formula unit, formation energy −2224 kJ/mol

---

### NaTl3F6
Space group Fm-3m (No. 225), 40 atoms in the conventional cell
Cell: a = 8.722 Å
Na ×4 at 0.0000 0.0000 0.5000; neighbours 6 F at 2.23 Å
Tl ×8 at 0.7500 0.2500 0.2500
Tl ×4 at 0.5000 0.0000 0.5000; neighbours 6 F at 2.14 Å
F ×24 at 0.7552 0.0000 0.0000; neighbours 1 Tl at 2.14 Å, 1 Na at 2.23 Å
Volume 165.9 Å³ per formula unit, formation energy −2024 kJ/mol
Same arrangement of atoms: K3PrI6